Relaxed crystal structures (calculated, ±0.05 eV/atom)

GeClO2F5
Space group C222_1 (No. 20), 72 atoms in the conventional cell
Cell: a = 7.521 Å, b = 14.545 Å, c = 8.843 Å
Ge ×8; neighbours 6 F at 1.73–1.89 Å
Cl ×4; neighbours 2 O at 1.40 Å
Cl ×4; neighbours 2 O at 1.40 Å
O ×8; neighbours 1 Cl at 1.40 Å
O ×8; neighbours 1 Cl at 1.40 Å
F ×8; neighbours 1 Ge at 1.73 Å
F ×8; neighbours 1 Ge at 1.77 Å
F ×4; neighbours 2 Ge at 1.89 Å
F ×8; neighbours 1 Ge at 1.74 Å
F ×8; neighbours 1 Ge at 1.78 Å
F ×4; neighbours 2 Ge at 1.89 Å
Volume 120.9 Å³ per formula unit, formation energy -1.562 eV/atom

---

La21Fe8C12Sb7
Space group Fm-3m (No. 225), 192 atoms in the conventional cell
Cell: a = 16.370 Å
La ×32; neighbours 3 C at 2.78 Å, 3 Fe at 3.20 Å, 4 Sb at 3.41–3.71 Å, 9 La at 3.94–4.29 Å
La ×48; neighbours 2 C at 2.55 Å, 2 Sb at 3.27 Å, 2 Fe at 3.28 Å, 10 La at 3.64–3.97 Å
La ×4; neighbours 12 La at 3.97 Å
Fe ×32; neighbours 3 C at 1.89 Å, 3 Fe at 2.46 Å, 6 La at 3.20–3.28 Å
Sb ×24; neighbours 8 La at 3.27–3.41 Å
Sb ×4; neighbours 8 La at 3.71 Å
C ×48; neighbours 2 Fe at 1.89 Å, 4 La at 2.55–2.78 Å
Volume 1096.8 Å³ per formula unit, formation energy -0.580 eV/atom

---

K6Se2O9
Space group P4_12_12 (No. 92), 68 atoms in the conventional cell
Cell: a = 8.059 Å, c = 17.278 Å
K ×8; neighbours 8 O at 2.66–3.03 Å
K ×8; neighbours 6 O at 2.61–3.18 Å
K ×8; neighbours 8 O at 2.65–3.48 Å
Se ×4; neighbours 5 O at 1.72–1.80 Å
Se ×4; neighbours 4 O at 1.64 Å
O ×8; neighbours 1 Se at 1.64 Å, 5 K at 2.67–3.08 Å
O ×4; neighbours 1 Se at 1.72 Å, 4 K at 2.69–2.72 Å
O ×8; neighbours 1 Se at 1.80 Å, 5 K at 2.66–2.79 Å
O ×8; neighbours 1 Se at 1.72 Å, 5 K at 2.61–2.98 Å
O ×8; neighbours 1 Se at 1.64 Å, 5 K at 2.70–3.48 Å
Volume 280.5 Å³ per formula unit, formation energy -1.598 eV/atom

---

BaMg6Nb
Space group P-6m2 (No. 187), 8 atoms in the conventional cell
Cell: a = 6.576 Å, c = 5.164 Å
Ba ×1; neighbours 12 Mg at 3.28–3.29 Å, 6 Nb at 4.59 Å, 2 Ba at 5.16 Å
Mg ×3; neighbours 6 Mg at 3.02–3.22 Å, 2 Nb at 3.12 Å, 2 Ba at 3.29 Å
Mg ×3; neighbours 8 Mg at 3.09–3.49 Å, 2 Ba at 3.28 Å, 2 Nb at 3.29 Å
Nb ×1; neighbours 12 Mg at 3.12–3.29 Å, 6 Ba at 4.59 Å
Volume 193.4 Å³ per formula unit, formation energy 0.238 eV/atom

---

GaH12N3O3F6
Space group P-1 (No. 2), 50 atoms in the conventional cell
Cell: a = 6.507 Å, b = 7.179 Å, c = 10.057 Å, α = 90.55 °, β = 101.48 °, γ = 109.70 °
Ga ×1; neighbours 6 F at 1.89 Å
Ga ×1; neighbours 6 F at 1.87–1.92 Å
H ×2; neighbours 1 N at 1.04 Å
H ×2; neighbours 1 N at 1.03 Å
H ×2; neighbours 1 N at 1.03 Å
H ×2; neighbours 1 O at 0.99 Å
H ×2; neighbours 1 N at 1.03 Å
H ×2; neighbours 1 N at 1.03 Å
H ×2; neighbours 1 N at 1.03 Å
H ×2; neighbours 1 O at 0.99 Å
H ×2; neighbours 1 N at 1.03 Å
H ×2; neighbours 1 N at 1.04 Å
H ×2; neighbours 1 N at 1.04 Å
H ×2; neighbours 1 O at 0.98 Å
N ×2; neighbours 3 H at 1.03–1.04 Å, 1 O at 1.40 Å
N ×2; neighbours 3 H at 1.03 Å, 1 O at 1.40 Å
N ×2; neighbours 3 H at 1.03 Å, 1 O at 1.40 Å
O ×2; neighbours 1 H at 0.99 Å, 1 N at 1.40 Å
O ×2; neighbours 1 H at 0.99 Å, 1 N at 1.40 Å
O ×2; neighbours 1 H at 0.98 Å, 1 N at 1.40 Å
F ×2; neighbours 1 Ga at 1.89 Å
F ×2; neighbours 1 Ga at 1.89 Å
F ×2; neighbours 1 Ga at 1.89 Å
F ×2; neighbours 1 Ga at 1.92 Å
F ×2; neighbours 1 Ga at 1.87 Å
F ×2; neighbours 1 Ga at 1.87 Å
Volume 216.0 Å³ per formula unit, formation energy -1.145 eV/atom

---

Li9Fe23O32
Space group C2 (No. 5), 128 atoms in the conventional cell
Cell: a = 11.868 Å, b = 11.853 Å, c = 8.371 Å, β = 90.03 °
Li ×2; neighbours 6 O at 2.07–2.23 Å
Li ×4; neighbours 6 O at 2.06–2.17 Å
Li ×2; neighbours 6 O at 2.06–2.16 Å
Li ×4; neighbours 6 O at 2.04–2.20 Å
Li ×4; neighbours 6 O at 2.08–2.19 Å
Li ×2; neighbours 6 O at 2.11 Å
Fe ×2; neighbours 6 O at 2.10–2.14 Å
Fe ×4; neighbours 6 O at 1.98–2.13 Å
Fe ×2; neighbours 6 O at 2.02–2.06 Å
Fe ×4; neighbours 6 O at 2.03–2.15 Å
Fe ×4; neighbours 6 O at 2.02–2.07 Å
Fe ×4; neighbours 6 O at 2.07–2.18 Å
Fe ×4; neighbours 6 O at 1.99–2.12 Å
Fe ×4; neighbours 6 O at 2.04–2.16 Å
Fe ×4; neighbours 6 O at 2.03–2.17 Å
Fe ×4; neighbours 6 O at 2.06–2.18 Å
Fe ×2; neighbours 6 O at 2.03–2.05 Å
Fe ×4; neighbours 6 O at 2.06–2.19 Å
Fe ×2; neighbours 6 O at 2.09–2.13 Å
Fe ×2; neighbours 6 O at 1.99–2.10 Å
O ×4; neighbours 4 Fe at 2.04–2.14 Å, 2 Li at 2.13–2.17 Å
O ×4; neighbours 4 Fe at 2.02–2.16 Å, 2 Li at 2.16–2.23 Å
O ×4; neighbours 4 Fe at 2.03–2.10 Å, 2 Li at 2.13 Å
O ×4; neighbours 3 Fe at 1.98–2.07 Å, 3 Li at 2.06–2.11 Å
O ×4; neighbours 5 Fe at 2.05–2.15 Å, 1 Li at 2.12 Å
O ×4; neighbours 5 Fe at 2.02–2.14 Å, 1 Li at 2.11 Å
O ×4; neighbours 5 Fe at 2.06–2.16 Å, 1 Li at 2.20 Å
O ×4; neighbours 5 Fe at 2.03–2.18 Å, 1 Li at 2.16 Å
O ×4; neighbours 4 Fe at 2.01–2.11 Å, 2 Li at 2.06–2.09 Å
O ×4; neighbours 4 Fe at 2.02–2.15 Å, 2 Li at 2.04–2.11 Å
O ×4; neighbours 5 Fe at 2.05–2.18 Å, 1 Li at 2.18 Å
O ×4; neighbours 4 Fe at 1.99–2.14 Å, 2 Li at 2.07–2.12 Å
O ×4; neighbours 5 Fe at 2.05–2.19 Å, 1 Li at 2.19 Å
O ×4; neighbours 4 Fe at 2.03–2.13 Å, 2 Li at 2.12–2.16 Å
O ×4; neighbours 4 Fe at 2.02–2.15 Å, 2 Li at 2.08–2.11 Å
O ×4; neighbours 4 Fe at 1.99–2.14 Å, 2 Li at 2.08–2.11 Å
Volume 588.8 Å³ per formula unit, formation energy -1.720 eV/atom